# Relaxed crystal structures (computed, ±5 kJ/mol per atom)

LiCrVH2P2O10
Space group P1 (No. 1), 17 atoms in the conventional cell
Cell: a = 5.121 Å, b = 5.181 Å, c = 7.213 Å, α = 109.96 °, β = 106.38 °, γ = 97.17 °
Li ×1 at 0.9341 0.5718 0.1430; neighbours 5 O at 1.92–2.36 Å
V ×1 at 0.5084 0.5131 0.5051; neighbours 6 O at 1.86–2.03 Å
Cr ×1 at 0.9994 0.0136 0.9958; neighbours 6 O at 1.91–1.99 Å
P ×1 at 0.5543 0.8834 0.2297; neighbours 4 O at 1.52–1.55 Å
P ×1 at 0.4417 0.1358 0.7681; neighbours 4 O at 1.51–1.56 Å
H ×1 at 0.9978 0.3040 0.3425; neighbours 1 O at 0.98 Å
H ×1 at 0.9967 0.5674 0.7102; neighbours 1 O at 0.97 Å
O ×1 at 0.8588 0.6777 0.7262; neighbours 1 H at 0.97 Å, 1 V at 1.89 Å, 1 Cr at 1.98 Å
O ×1 at 0.6655 0.1927 0.3905; neighbours 1 P at 1.54 Å, 1 V at 1.96 Å
O ×1 at 0.3571 0.3223 0.6428; neighbours 1 P at 1.56 Å, 1 V at 1.86 Å
O ×1 at 0.7086 0.8350 0.0734; neighbours 1 P at 1.52 Å, 1 Cr at 1.97 Å, 1 Li at 1.99 Å
O ×1 at 0.2372 0.8071 0.1230; neighbours 1 P at 1.52 Å, 1 Li at 1.92 Å, 1 Cr at 1.96 Å
O ×1 at 0.7593 0.2295 0.8833; neighbours 1 P at 1.53 Å, 1 Cr at 1.96 Å, 1 Li at 1.96 Å
O ×1 at 0.2922 0.1794 0.9245; neighbours 1 P at 1.51 Å, 1 Cr at 1.91 Å
O ×1 at 0.6309 0.6774 0.3374; neighbours 1 P at 1.55 Å, 1 V at 1.89 Å, 1 Li at 2.36 Å
O ×1 at 0.3564 0.8262 0.6095; neighbours 1 P at 1.54 Å, 1 V at 1.90 Å
O ×1 at 0.1274 0.3398 0.2723; neighbours 1 H at 0.98 Å, 1 Li at 1.96 Å, 1 Cr at 1.99 Å, 1 V at 2.03 Å
Volume 167.3 Å³ per formula unit, formation energy -3767 kJ/mol

---

Li4CrH8SO7
Space group P2_1/c (No. 14), 84 atoms in the conventional cell
Cell: a = 5.227 Å, b = 14.105 Å, c = 10.235 Å, β = 108.58 °
Li ×4 at 0.0045 0.7267 0.2646; neighbours 4 O at 1.93–2.12 Å
Li ×4 at 0.2538 0.0262 0.5036; neighbours 4 O at 1.96–1.99 Å
Li ×4 at 0.2568 0.2245 0.4914; neighbours 4 O at 1.91–1.98 Å
Li ×4 at 0.4917 0.7831 0.2497; neighbours 5 O at 1.98–2.20 Å
Cr ×4 at 0.2481 0.6729 0.0097; neighbours 6 O at 1.97–2.00 Å
H ×4 at 0.1595 0.3773 0.1864; neighbours 1 O at 0.96 Å
H ×4 at 0.2897 0.4417 0.3828; neighbours 1 O at 0.98 Å
H ×4 at 0.2767 0.9335 0.3133; neighbours 1 O at 0.97 Å
H ×4 at 0.0877 0.8331 0.0679; neighbours 1 O at 0.97 Å
H ×4 at 0.4015 0.6686 0.4502; neighbours 1 O at 0.97 Å
H ×4 at 0.1812 0.5676 0.2026; neighbours 1 O at 0.96 Å
H ×4 at 0.3625 0.1227 0.2890; neighbours 1 O at 0.97 Å
H ×4 at 0.5825 0.4506 0.3765; neighbours 1 O at 0.98 Å
S ×4 at 0.0451 0.0261 0.1025; neighbours 1 S at 2.13 Å
O ×4 at 0.1139 0.3214 0.1297; neighbours 1 H at 0.96 Å, 3 Li at 1.91–2.11 Å, 1 Cr at 1.97 Å
O ×4 at 0.1151 0.5703 0.1036; neighbours 1 H at 0.96 Å, 2 Li at 1.97–1.99 Å, 1 Cr at 1.98 Å
O ×4 at 0.1087 0.7713 0.1111; neighbours 1 H at 0.97 Å, 3 Li at 1.93–2.06 Å, 1 Cr at 2.00 Å
O ×4 at 0.3779 0.7296 0.4044; neighbours 1 H at 0.97 Å, 3 Li at 1.98–2.02 Å, 1 Cr at 2.00 Å
O ×4 at 0.3821 0.9237 0.4088; neighbours 1 H at 0.97 Å, 2 Li at 1.96 Å, 1 Cr at 1.97 Å
O ×4 at 0.4395 0.4041 0.3710; neighbours 2 H at 0.98 Å, 1 Li at 2.20 Å
O ×4 at 0.3878 0.1785 0.3465; neighbours 1 H at 0.97 Å, 3 Li at 1.93–2.12 Å, 1 Cr at 2.00 Å
Volume 178.8 Å³ per formula unit, formation energy -3124 kJ/mol

---

MgCrH22O15
Space group P-1 (No. 2), 78 atoms in the conventional cell
Cell: a = 6.743 Å, b = 6.912 Å, c = 17.404 Å, α = 88.05 °, β = 89.28 °, γ = 62.80 °
Mg ×1 at 0.0000 0.0000 0.0000; neighbours 6 O at 2.05–2.06 Å
Mg ×1 at 0.0000 0.0000 0.5000; neighbours 6 O at 2.04–2.07 Å
Cr ×2 at 0.5908 0.6779 0.7984; neighbours 4 O at 1.63–1.66 Å
H ×2 at 0.4461 0.7665 0.9528; neighbours 1 O at 0.97 Å
H ×2 at 0.4309 0.8179 0.0395; neighbours 1 O at 0.98 Å
H ×2 at 0.8915 0.4006 0.9329; neighbours 1 O at 0.97 Å
H ×2 at 0.1488 0.2617 0.9257; neighbours 1 O at 0.98 Å
H ×2 at 0.9562 0.9632 0.8444; neighbours 1 O at 0.97 Å
H ×2 at 0.8773 0.8103 0.8901; neighbours 1 O at 0.97 Å
H ×2 at 0.7024 0.1203 0.6146; neighbours 1 O at 0.98 Å
H ×2 at 0.9221 0.0817 0.6556; neighbours 1 O at 0.98 Å
H ×2 at 0.2304 0.2375 0.4753; neighbours 1 O at 0.97 Å
H ×2 at 0.2888 0.1344 0.5580; neighbours 1 O at 0.98 Å
H ×2 at 0.1994 0.6657 0.5981; neighbours 1 O at 0.98 Å
H ×2 at 0.3969 0.6857 0.5587; neighbours 1 O at 0.98 Å
H ×2 at 0.7177 0.5729 0.6359; neighbours 1 O at 0.98 Å
H ×2 at 0.7568 0.4465 0.5612; neighbours 1 O at 0.97 Å
H ×2 at 0.4316 0.1268 0.8419; neighbours 1 O at 0.98 Å
H ×2 at 0.3950 0.3624 0.8550; neighbours 1 O at 0.98 Å
H ×2 at 0.4581 0.0535 0.6805; neighbours 1 O at 0.98 Å
H ×2 at 0.3425 0.2952 0.6544; neighbours 1 O at 0.98 Å
H ×2 at 0.2431 0.5794 0.7287; neighbours 1 O at 0.98 Å
H ×2 at 0.0266 0.5649 0.7059; neighbours 1 O at 0.98 Å
H ×2 at 0.9328 0.2442 0.7554; neighbours 1 O at 0.98 Å
H ×2 at 0.1603 0.0348 0.7593; neighbours 1 O at 0.98 Å
O ×2 at 0.3415 0.8279 0.9944; neighbours 2 H at 0.97 Å, 1 Mg at 2.06 Å
O ×2 at 0.0157 0.2642 0.9493; neighbours 2 H at 0.97 Å, 1 Mg at 2.05 Å
O ×2 at 0.9562 0.8966 0.8945; neighbours 2 H at 0.97 Å, 1 Mg at 2.06 Å
O ×2 at 0.8519 0.1064 0.6050; neighbours 2 H at 0.98 Å, 1 Mg at 2.06 Å
O ×2 at 0.1979 0.1482 0.5129; neighbours 2 H at 0.97 Å, 1 Mg at 2.04 Å
O ×2 at 0.2420 0.7167 0.5506; neighbours 2 H at 0.98 Å, 1 Mg at 2.07 Å
O ×2 at 0.6969 0.6638 0.8841; neighbours 1 Cr at 1.64 Å
O ×2 at 0.7912 0.5405 0.7361; neighbours 1 Cr at 1.66 Å
O ×2 at 0.4552 0.9374 0.7695; neighbours 1 Cr at 1.66 Å
O ×2 at 0.4143 0.5766 0.8029; neighbours 1 Cr at 1.63 Å
O ×2 at 0.6859 0.5923 0.5807; neighbours 2 H at 0.97 Å
O ×2 at 0.3935 0.2359 0.8811; neighbours 2 H at 0.98 Å
O ×2 at 0.4395 0.1496 0.6356; neighbours 2 H at 0.98 Å
O ×2 at 0.1670 0.5543 0.6856; neighbours 2 H at 0.98 Å
O ×2 at 1.0000 0.0859 0.7535; neighbours 2 H at 0.98 Å
Volume 360.5 Å³ per formula unit, formation energy -4852 kJ/mol

---

MgCrVH2P2O10
Space group P-1 (No. 2), 17 atoms in the conventional cell
Cell: a = 5.108 Å, b = 5.339 Å, c = 7.218 Å, α = 110.71 °, β = 108.01 °, γ = 92.77 °
Mg ×1 at 0.0000 0.0000 0.0000; neighbours 6 O at 2.01–2.09 Å
V ×1 at 0.5000 0.0000 0.5000; neighbours 6 O at 1.97–2.09 Å
Cr ×1 at 0.0000 0.5000 0.0000; neighbours 6 O at 1.96–1.99 Å
P ×2 at 0.6140 0.4010 0.2530; neighbours 4 O at 1.51–1.55 Å
H ×2 at 0.9833 0.8607 0.3085; neighbours 1 O at 0.98 Å
O ×2 at 0.8750 0.1423 0.7572; neighbours 1 H at 0.98 Å, 1 Cr at 1.99 Å, 1 Mg at 2.09 Å, 1 V at 2.09 Å
O ×2 at 0.6873 0.7103 0.3641; neighbours 1 P at 1.53 Å, 1 V at 1.98 Å
O ×2 at 0.3436 0.7504 0.6014; neighbours 1 P at 1.51 Å, 1 V at 1.97 Å
O ×2 at 0.8026 0.3102 0.1191; neighbours 1 P at 1.55 Å, 1 Cr at 1.96 Å, 1 Mg at 2.05 Å
O ×2 at 0.3064 0.3195 0.1013; neighbours 1 P at 1.55 Å, 1 Cr at 1.96 Å, 1 Mg at 2.01 Å
Volume 172.3 Å³ per formula unit, formation energy -3994 kJ/mol